Crystal structures (computed, machine-learned potential, ±0.7 kcal/mol per atom)

### Na2SrNd2Ti5O15
Space group Pm (No. 6), 100 atoms in the conventional cell
Cell: a = 5.411 Å, b = 38.279 Å, c = 5.463 Å, β = 90.02 °
Na ×1 at 0.0031 0.0000 0.5227; neighbours 9 O at 2.32–2.95 Å
Na ×2 at 0.0025 0.1990 0.5242; neighbours 9 O at 2.33–2.96 Å
Na ×1 at 0.4925 0.5000 0.9719; neighbours 10 O at 2.47–3.01 Å
Na ×2 at 0.5032 0.0994 0.9804; neighbours 9 O at 2.32–2.95 Å
Na ×2 at 0.4986 0.2990 0.9773; neighbours 11 O at 2.38–3.05 Å
Sr ×2 at 0.5018 0.6009 0.0093; neighbours 12 O at 2.48–3.09 Å
Sr ×2 at 0.9989 0.6009 0.5058; neighbours 12 O at 2.49–3.03 Å
Nd ×2 at 0.5113 0.1989 0.0497; neighbours 12 O at 2.36–3.33 Å
Nd ×1 at 0.5108 0.0000 0.0488; neighbours 12 O at 2.37–3.32 Å
Nd ×2 at 0.0057 0.2985 0.4601; neighbours 12 O at 2.37–3.30 Å
Nd ×1 at 0.0007 0.5000 0.4640; neighbours 12 O at 2.39–3.09 Å
Nd ×2 at 0.0110 0.0994 0.4541; neighbours 12 O at 2.37–3.33 Å
Ti ×2 at 0.9940 0.6521 0.9843; neighbours 6 O at 1.85–2.03 Å
Ti ×2 at 0.9925 0.4502 0.9853; neighbours 6 O at 1.85–2.04 Å
Ti ×2 at 0.0146 0.2490 0.9943; neighbours 6 O at 1.88–2.07 Å
Ti ×2 at 0.0149 0.1486 0.9909; neighbours 6 O at 1.87–2.09 Å
Ti ×2 at 0.0146 0.0502 0.9906; neighbours 6 O at 1.87–2.09 Å
Ti ×2 at 0.4987 0.5496 0.4893; neighbours 6 O at 1.87–2.01 Å
Ti ×2 at 0.5023 0.3478 0.4896; neighbours 6 O at 1.89–2.00 Å
Ti ×2 at 0.5149 0.1495 0.5127; neighbours 6 O at 1.87–2.09 Å
Ti ×2 at 0.5119 0.7521 0.5143; neighbours 6 O at 1.87–2.09 Å
Ti ×2 at 0.5146 0.9508 0.5122; neighbours 6 O at 1.87–2.09 Å
O ×2 at 0.0439 0.6010 0.0032; neighbours 2 Ti at 1.98 Å, 4 Sr at 2.48–2.93 Å
O ×2 at 0.0718 0.1988 0.9869; neighbours 2 Ti at 1.94 Å, 2 Nd at 2.40–3.05 Å, 2 Na at 2.56–2.96 Å
O ×1 at 0.0718 0.0000 0.9866; neighbours 2 Ti at 1.95 Å, 2 Nd at 2.40–3.05 Å, 2 Na at 2.56–2.95 Å
O ×2 at 0.2713 0.4562 0.2338; neighbours 2 Ti at 1.87–2.04 Å, 1 Na at 2.51 Å, 1 Nd at 2.56 Å, 2 Sr at 2.80–3.03 Å
O ×2 at 0.2685 0.3418 0.2349; neighbours 2 Ti at 1.89–2.03 Å, 1 Na at 2.49 Å, 1 Nd at 2.51 Å, 2 Sr at 2.81–3.02 Å
O ×2 at 0.2762 0.1423 0.2162; neighbours 2 Ti at 1.89–2.09 Å, 1 Na at 2.42 Å, 2 Nd at 2.54–2.67 Å
O ×2 at 0.2760 0.0564 0.2161; neighbours 2 Ti at 1.89–2.09 Å, 1 Na at 2.42 Å, 2 Nd at 2.54–2.67 Å
O ×2 at 0.2767 0.2551 0.2160; neighbours 2 Ti at 1.88–2.09 Å, 1 Na at 2.44 Å, 2 Nd at 2.59–2.66 Å
O ×2 at 0.7811 0.5534 0.2822; neighbours 2 Ti at 1.91–1.99 Å, 2 Sr at 2.49–2.79 Å, 1 Nd at 2.56 Å
O ×2 at 0.7776 0.3522 0.2796; neighbours 2 Ti at 1.89–2.00 Å, 2 Sr at 2.49–2.76 Å, 1 Nd at 2.59 Å, 1 Na at 3.02 Å
O ×2 at 0.7762 0.1558 0.2875; neighbours 2 Ti at 1.89–2.09 Å, 1 Na at 2.43 Å, 2 Nd at 2.54–2.66 Å
O ×2 at 0.7759 0.9570 0.2871; neighbours 2 Ti at 1.89–2.09 Å, 1 Na at 2.42 Å, 2 Nd at 2.54–2.67 Å
O ×2 at 0.7768 0.2421 0.2879; neighbours 2 Ti at 1.91–2.07 Å, 1 Na at 2.42 Å, 2 Nd at 2.55–2.66 Å
O ×2 at 0.5669 0.2980 0.5164; neighbours 2 Ti at 1.94 Å, 2 Nd at 2.39–3.05 Å, 2 Na at 2.55–2.97 Å
O ×1 at 0.5629 0.5000 0.5181; neighbours 2 Ti at 1.94 Å, 2 Nd at 2.39–3.06 Å, 2 Na at 2.51–3.01 Å
O ×2 at 0.5719 0.0994 0.5168; neighbours 2 Ti at 1.94 Å, 2 Nd at 2.40–3.05 Å, 2 Na at 2.56–2.95 Å
O ×2 at 0.4611 0.6009 0.4937; neighbours 2 Ti at 1.97 Å, 4 Sr at 2.50–2.91 Å
O ×1 at 0.4308 0.0000 0.4861; neighbours 2 Ti at 1.94 Å, 1 Na at 2.32 Å, 2 Nd at 2.43–3.10 Å
O ×2 at 0.4309 0.1988 0.4860; neighbours 2 Ti at 1.94 Å, 1 Na at 2.33 Å, 2 Nd at 2.42–3.11 Å
O ×2 at 0.2180 0.5445 0.7187; neighbours 2 Ti at 1.91–1.98 Å, 1 Nd at 2.49 Å, 1 Na at 2.65 Å, 2 Sr at 2.72–3.09 Å
O ×2 at 0.2187 0.3424 0.7202; neighbours 2 Ti at 1.90–2.00 Å, 1 Nd at 2.48 Å, 1 Na at 2.65 Å, 2 Sr at 2.74–3.09 Å
O ×2 at 0.2018 0.2561 0.7076; neighbours 2 Ti at 1.89–2.01 Å, 2 Nd at 2.37–3.33 Å, 2 Na at 2.63–2.73 Å
O ×2 at 0.2033 0.1414 0.7084; neighbours 2 Ti at 1.87–2.02 Å, 2 Nd at 2.37–3.33 Å, 2 Na at 2.65–2.73 Å
O ×2 at 0.2033 0.0574 0.7084; neighbours 2 Ti at 1.87–2.02 Å, 2 Nd at 2.37–3.32 Å, 2 Na at 2.65–2.73 Å
O ×2 at 0.7296 0.5556 0.7739; neighbours 2 Ti at 1.85–2.01 Å, 2 Sr at 2.49–2.70 Å, 1 Na at 2.71 Å, 1 Nd at 3.09 Å
O ×2 at 0.7299 0.6461 0.7720; neighbours 2 Ti at 1.85–1.99 Å, 2 Sr at 2.49–2.69 Å, 1 Na at 2.69 Å, 1 Nd at 3.10 Å
O ×2 at 0.7024 0.2409 0.7953; neighbours 2 Ti at 1.87–2.03 Å, 2 Nd at 2.36–3.30 Å, 2 Na at 2.67–2.72 Å
O ×2 at 0.7033 0.9580 0.7948; neighbours 2 Ti at 1.87–2.02 Å, 2 Nd at 2.37–3.33 Å, 2 Na at 2.65–2.73 Å
O ×2 at 0.7031 0.1568 0.7952; neighbours 2 Ti at 1.87–2.02 Å, 2 Nd at 2.37–3.33 Å, 2 Na at 2.65–2.73 Å
O ×1 at 0.9470 0.5000 0.0116; neighbours 2 Ti at 1.93 Å, 2 Na at 2.47–2.96 Å, 2 Nd at 2.49–3.01 Å
O ×2 at 0.9370 0.2982 0.0151; neighbours 2 Ti at 1.93 Å, 2 Na at 2.38–3.05 Å, 2 Nd at 2.46–3.05 Å
O ×2 at 0.9308 0.0994 0.0170; neighbours 2 Ti at 1.94 Å, 1 Na at 2.32 Å, 2 Nd at 2.43–3.11 Å
Volume 282.9 Å³ per formula unit, formation energy -1922 kcal/mol

### NaSrNdWO6
Space group F-43m (No. 216), 40 atoms in the conventional cell
Cell: a = 7.978 Å
Na ×4 at 0.2500 0.2500 0.7500; neighbours 6 O at 2.10 Å
Sr ×4 at 0.5000 0.5000 0.5000; neighbours 12 O at 2.82 Å
Nd ×4 at 0.0000 0.0000 0.0000; neighbours 12 O at 2.82 Å
W ×4 at 0.2500 0.7500 0.7500; neighbours 6 O at 1.89 Å
O ×24 at 0.2500 0.9873 0.7500; neighbours 1 W at 1.89 Å, 1 Na at 2.10 Å, 2 Sr at 2.82 Å, 2 Nd at 2.82 Å
Volume 126.9 Å³ per formula unit, formation energy -633 kcal/mol
Same arrangement of atoms: KLaEuSbO6, PrEuFeZrO6, SrEuMnHfO6, KLaDyNbO6

### NaSrNdWO6
Space group Pnnn (No. 48), 40 atoms in the conventional cell, origin choice 2
Cell: a = 8.132 Å, b = 8.231 Å, c = 8.258 Å
Na ×2 at 0.7500 0.7500 0.7500; neighbours 4 O at 2.47 Å
Na ×2 at 0.2500 0.7500 0.2500; neighbours 4 O at 2.35 Å
Sr ×2 at 0.7500 0.2500 0.2500; neighbours 12 O at 2.66–3.17 Å
Sr ×2 at 0.2500 0.2500 0.7500; neighbours 8 O at 2.57–2.71 Å
Nd ×4 at 0.0000 0.0000 0.0000; neighbours 6 O at 2.29–2.33 Å
W ×4 at 0.5000 0.5000 0.5000; neighbours 6 O at 1.91–1.94 Å
O ×8 at 0.5599 0.7251 0.5187; neighbours 1 W at 1.92 Å, 1 Nd at 2.32 Å, 1 Na at 2.47 Å, 2 Sr at 2.71–3.17 Å
O ×8 at 0.7231 0.4371 0.5361; neighbours 1 W at 1.91 Å, 1 Nd at 2.33 Å, 1 Na at 2.35 Å, 1 Sr at 2.83 Å
O ×8 at 0.4464 0.4930 0.7284; neighbours 1 W at 1.94 Å, 1 Nd at 2.29 Å, 2 Sr at 2.57–2.66 Å
Volume 138.2 Å³ per formula unit, formation energy -663 kcal/mol